Crystal structures of Mn5O3F5 (calculated, from a machine-learned potential, ±7 meV/atom)

a) Cm, 176.4 Å³ per formula unit, energy above the lowest 28 meV/atom; a = 10.964 Å, b = 6.253 Å, c = 6.184 Å, β = 123.7 °
   Mn: 2 to 3 O at 1.87–2.17 Å, 1 to 4 F at 1.95–2.50 Å
   O: 4 Mn at 1.87–2.17 Å
   F: 3 to 4 Mn at 1.95–2.50 Å
b) Cc, 175.9 Å³ per formula unit, energy above the lowest 27 meV/atom; a = 10.734 Å, b = 6.354 Å, c = 10.890 Å, β = 108.7 °
   Mn: 2 to 3 O at 1.86–2.18 Å, 1 to 4 F at 1.96–2.42 Å
   O: 4 Mn at 1.86–2.18 Å
   F: 3 to 4 Mn at 1.96–2.42 Å
c) P1, 162.7 Å³ per formula unit, energy above the lowest 0 meV/atom; a = 5.833 Å, b = 5.910 Å, c = 6.042 Å, α = 110.8 °, β = 102.4 °, γ = 113.3 °
   Mn: 3 to 4 F at 2.01–2.52 Å, 2 to 3 O at 1.88–2.21 Å, 0 to 1 Mn at 2.75 Å
   O: 4 Mn at 1.88–2.21 Å
   F: 3 to 4 Mn at 2.01–2.52 Å